Crystal structures (calculated, ±3 kJ/mol per atom)

CaSnO6
Space group Fm-3m (No. 225), 32 atoms in the conventional cell
Cell: a = 8.788 Å
Ca ×4 at 0.0000 0.0000 0.5000
Sn ×4 at 0.0000 0.5000 0.5000
O ×24 at 0.0000 0.0000 0.2327
Volume 169.7 Å³ per formula unit, formation energy −348 kJ/mol

CaSn2O5
Space group Cmcm (No. 63), 32 atoms in the conventional cell
Cell: a = 3.906 Å, b = 10.734 Å, c = 10.671 Å
Ca ×4 at 0.5000 0.3068 0.2500
Sn ×8 at 0.0000 0.1314 0.0631
O ×4 at 0.5000 0.3045 0.7500
O ×8 at 0.0000 0.3068 0.5523
O ×8 at 0.5000 0.4525 0.1085
Volume 111.9 Å³ per formula unit, formation energy −1753 kJ/mol

CaSn2O4
Space group Cm (No. 8), 112 atoms in the conventional cell
Cell: a = 11.443 Å, b = 6.275 Å, c = 24.482 Å, β = 102.31 °
Ca ×2 at 0.6947 0.0000 0.0290
Ca ×2 at 0.7513 0.5000 0.1242
Ca ×2 at 0.6751 0.5000 0.2806
Ca ×2 at 0.7342 0.0000 0.3844
Ca ×2 at 0.2525 0.0000 0.6272
Ca ×2 at 0.9968 0.0000 0.5035
Ca ×2 at 0.2628 0.5000 0.8686
Ca ×2 at 0.0109 0.5000 0.7491
Sn ×4 at 0.0021 0.2511 0.1263
Sn ×2 at 0.0041 0.5000 0.2666
Sn ×2 at 0.1920 0.5000 0.5351
Sn ×4 at 0.9818 0.7525 0.3794
Sn ×2 at 0.7991 0.0000 0.2104
Sn ×2 at 0.2059 0.0000 0.7832
Sn ×4 at 0.0014 0.2504 0.6259
Sn ×2 at 0.7970 0.5000 0.4737
Sn ×4 at 0.0155 0.2506 0.8731
Sn ×2 at 0.3155 0.5000 0.7191
Sn ×2 at 0.5191 0.5000 0.0114
Sn ×2 at 0.3129 0.0000 0.9567
O ×4 at 0.6134 0.2703 0.0692
O ×2 at 0.5961 0.5000 0.1747
O ×2 at 0.9096 0.0000 0.0744
O ×2 at 0.6118 0.0000 0.1651
O ×4 at 0.0968 0.2666 0.3237
O ×4 at 0.8699 0.2367 0.1708
O ×2 at 0.0689 0.5000 0.4212
O ×2 at 0.9127 0.5000 0.0850
O ×2 at 0.8847 0.5000 0.3278
O ×4 at 0.1162 0.7558 0.5697
O ×2 at 0.0822 0.0000 0.4238
O ×4 at 0.8703 0.7527 0.4363
O ×2 at 0.0930 0.0000 0.6677
O ×2 at 0.8873 0.0000 0.3393
O ×2 at 0.9024 0.0000 0.5800
O ×2 at 0.0991 0.5000 0.6701
O ×4 at 0.1277 0.2582 0.8151
O ×4 at 0.8877 0.2551 0.6816
O ×2 at 0.1129 0.5000 0.9216
O ×2 at 0.9086 0.5000 0.5824
O ×2 at 0.9268 0.5000 0.8262
O ×2 at 0.1237 0.0000 0.9111
O ×4 at 0.3823 0.2410 0.9176
O ×2 at 0.9260 0.0000 0.8291
Volume 107.3 Å³ per formula unit, formation energy −1444 kJ/mol

CaSnO3
Space group Pnma (No. 62), 20 atoms in the conventional cell
Cell: a = 5.653 Å, b = 7.845 Å, c = 5.487 Å
Ca ×4 at 0.0528 0.2500 0.4863
Sn ×4 at 0.5000 0.5000 0.5000
O ×8 at 0.2982 0.4469 0.1985
O ×4 at 0.4629 0.2500 0.6015
Volume 60.8 Å³ per formula unit, formation energy −1262 kJ/mol


Crystal structures (±0.03 eV per atom)

### CaSnO2
Space group P1 (No. 1), 16 atoms in the conventional cell
Cell: a = 3.438 Å, b = 8.826 Å, c = 10.150 Å, α = 90.10 °, β = 94.45 °, γ = 97.51 °
Ca ×1; neighbours 5 O at 2.20–2.58 Å
Ca ×1; neighbours 5 O at 2.20–2.58 Å
Ca ×1; neighbours 4 O at 2.19–2.41 Å
Ca ×1; neighbours 4 O at 2.19–2.41 Å
Sn ×1; neighbours 3 O at 1.96–2.27 Å
Sn ×1; neighbours 3 O at 2.06–2.16 Å
Sn ×1; neighbours 3 O at 2.06–2.16 Å
Sn ×1; neighbours 3 O at 1.96–2.27 Å
O ×1; neighbours 3 Sn at 2.06–2.27 Å, 1 Ca at 2.58 Å
O ×1; neighbours 1 Sn at 1.96 Å, 2 Ca at 2.21–2.23 Å
O ×1; neighbours 1 Sn at 1.96 Å, 2 Ca at 2.21–2.23 Å
O ×1; neighbours 3 Sn at 2.06–2.27 Å, 1 Ca at 2.58 Å
O ×1; neighbours 4 Ca at 2.19–2.26 Å
O ×1; neighbours 2 Sn at 2.16 Å, 2 Ca at 2.41–2.57 Å
O ×1; neighbours 4 Ca at 2.19–2.26 Å
O ×1; neighbours 2 Sn at 2.16 Å, 2 Ca at 2.41–2.56 Å
Volume 76.1 Å³ per formula unit, formation energy -8.57 eV per formula unit

### Ca2Sn3O8
Space group P6_3mc (No. 186), 26 atoms in the conventional cell
Cell: a = 6.356 Å, c = 10.381 Å
Ca ×2; neighbours 6 O at 2.29–2.41 Å
Ca ×2; neighbours 4 O at 2.19–2.31 Å
Sn ×6; neighbours 6 O at 2.03–2.17 Å
O ×6; neighbours 2 Sn at 2.03 Å, 1 Ca at 2.29 Å
O ×6; neighbours 2 Sn at 2.07 Å, 2 Ca at 2.19–2.41 Å
O ×2; neighbours 3 Sn at 2.11 Å
O ×2; neighbours 3 Sn at 2.17 Å, 1 Ca at 2.31 Å
Volume 181.6 Å³ per formula unit, formation energy -30.95 eV per formula unit

### Ca2SnO4
Space group Pbam (No. 55), 14 atoms in the conventional cell
Cell: a = 5.733 Å, b = 9.653 Å, c = 3.254 Å
Ca ×4; neighbours 7 O at 2.34–2.75 Å
Sn ×2; neighbours 6 O at 2.01–2.13 Å
O ×4; neighbours 1 Sn at 2.01 Å, 4 Ca at 2.34 Å
O ×4; neighbours 2 Sn at 2.13 Å, 3 Ca at 2.36–2.75 Å
Volume 90.0 Å³ per formula unit, formation energy -19.82 eV per formula unit

### CaSn2O4
Space group Pmmn (No. 59), 28 atoms in the conventional cell
Cell: a = 6.235 Å, b = 11.805 Å, c = 7.154 Å
Ca ×2; neighbours 6 O at 2.30–2.41 Å
Ca ×2; neighbours 4 O at 2.28 Å
Sn ×4; neighbours 3 O at 2.11–2.13 Å
Sn ×4; neighbours 6 O at 2.04–2.10 Å
O ×4; neighbours 2 Sn at 2.04 Å, 1 Ca at 2.30 Å
O ×4; neighbours 3 Sn at 2.10–2.13 Å
O ×8; neighbours 2 Sn at 2.09–2.11 Å, 2 Ca at 2.28–2.41 Å
Volume 131.6 Å³ per formula unit, formation energy -14.63 eV per formula unit

### CaSn5O7
Space group Cmcm (No. 63), 52 atoms in the conventional cell
Cell: a = 3.170 Å, b = 10.309 Å, c = 24.530 Å
Ca ×4; neighbours 8 O at 2.33–2.56 Å
Sn ×8; neighbours 5 O at 2.18–2.74 Å
Sn ×8; neighbours 6 O at 2.03–2.13 Å
Sn ×4; neighbours 2 O at 2.48 Å
O ×8; neighbours 4 Sn at 2.04–2.48 Å
O ×8; neighbours 3 Sn at 2.13–2.48 Å, 2 Ca at 2.56 Å
O ×8; neighbours 4 Sn at 2.08–2.74 Å, 1 Ca at 2.52 Å
O ×4; neighbours 2 Sn at 2.03 Å, 2 Ca at 2.33 Å
Volume 200.4 Å³ per formula unit, formation energy -22.22 eV per formula unit

### CaSn4O8
Space group Cm (No. 8), 26 atoms in the conventional cell
Cell: a = 14.950 Å, b = 3.262 Å, c = 9.251 Å, β = 121.61 °
Ca ×2; neighbours 6 O at 2.16–2.64 Å
Sn ×2; neighbours 6 O at 1.97–2.13 Å
Sn ×2; neighbours 4 O at 2.16–2.75 Å
Sn ×2; neighbours 6 O at 1.93–2.13 Å
Sn ×2; neighbours 7 O at 2.05–2.25 Å
O ×2; neighbours 4 Sn at 2.05–2.75 Å
O ×2; neighbours 3 Sn at 1.97–2.13 Å
O ×2; neighbours 3 Sn at 2.16 Å, 1 Ca at 2.51 Å
O ×2; neighbours 3 Sn at 2.13–2.28 Å, 1 Ca at 2.64 Å
O ×2; neighbours 3 Sn at 2.08–2.10 Å
O ×2; neighbours 1 Sn at 1.93 Å, 2 Ca at 2.16 Å
O ×2; neighbours 3 Sn at 2.06–2.25 Å, 2 Ca at 2.42 Å
O ×2; neighbours 3 Sn at 2.08–2.15 Å
Volume 192.1 Å³ per formula unit, formation energy -25.40 eV per formula unit